Relaxed crystal structures (computed, from a machine-learned potential, ±5 kJ/mol per atom)

### Mg15Zn
Space group P-6m2 (No. 187), 16 atoms in the conventional cell
Cell: a = 6.300 Å, c = 10.258 Å
Mg ×1; neighbours 12 Mg at 3.15–3.19 Å
Mg ×3; neighbours 10 Mg at 3.10–3.18 Å, 2 Zn at 3.15 Å
Mg ×3; neighbours 12 Mg at 3.13–3.20 Å
Mg ×6; neighbours 1 Zn at 3.08 Å, 11 Mg at 3.10–3.20 Å
Mg ×2; neighbours 12 Mg at 3.14 Å
Zn ×1; neighbours 12 Mg at 3.08–3.15 Å
Volume 352.6 Å³ per formula unit, formation energy 7 kJ/mol

### La3Ce4O12
Space group C2/m (No. 12), 38 atoms in the conventional cell
Cell: a = 28.279 Å, b = 3.815 Å, c = 5.594 Å, β = 100.71 °
La ×2; neighbours 6 O at 2.40 Å
La ×4; neighbours 6 O at 2.34–2.61 Å
Ce ×4; neighbours 7 O at 2.22–2.43 Å
Ce ×4; neighbours 8 O at 2.33–2.59 Å
O ×4; neighbours 3 Ce at 2.43–2.59 Å, 1 La at 2.45 Å
O ×4; neighbours 4 La at 2.36–2.61 Å
O ×4; neighbours 3 Ce at 2.30–2.33 Å, 1 La at 2.42 Å
O ×4; neighbours 4 Ce at 2.23–2.37 Å
O ×4; neighbours 3 La at 2.34–2.41 Å, 1 Ce at 2.39 Å
O ×4; neighbours 4 Ce at 2.22–2.46 Å
Volume 296.5 Å³ per formula unit, formation energy -6788 kJ/mol

### AgH11C4S3O3
Space group P2_1/c (No. 14), 88 atoms in the conventional cell
Cell: a = 9.620 Å, b = 7.378 Å, c = 16.020 Å, β = 124.31 °
Ag ×4; neighbours 2 O at 2.43 Å, 2 S at 2.48–2.53 Å
H ×4; neighbours 1 C at 1.09 Å
H ×4; neighbours 1 C at 1.09 Å
H ×4; neighbours 1 C at 1.09 Å
H ×4; neighbours 1 C at 1.09 Å
H ×4; neighbours 1 C at 1.09 Å
H ×4; neighbours 1 C at 1.09 Å
H ×4; neighbours 1 C at 1.09 Å
H ×4; neighbours 1 C at 1.09 Å
H ×4; neighbours 1 C at 1.09 Å
H ×4; neighbours 1 C at 1.09 Å
H ×4; neighbours 1 C at 1.09 Å
C ×4; neighbours 2 H at 1.09 Å, 2 S at 1.80 Å
C ×4; neighbours 3 H at 1.09 Å, 1 S at 1.81 Å
C ×4; neighbours 3 H at 1.09 Å, 1 S at 1.76 Å
C ×4; neighbours 3 H at 1.09 Å, 1 S at 1.80 Å
S ×4; neighbours 2 C at 1.80 Å, 1 Ag at 2.48 Å
S ×4; neighbours 2 C at 1.81 Å, 1 Ag at 2.53 Å
S ×4; neighbours 3 O at 1.45 Å, 1 C at 1.76 Å
O ×4; neighbours 1 S at 1.46 Å, 1 Ag at 2.43 Å
O ×4; neighbours 1 S at 1.47 Å, 1 Ag at 2.43 Å
O ×4; neighbours 1 S at 1.45 Å
Volume 234.8 Å³ per formula unit, formation energy -845 kJ/mol